## Relaxed crystal structure (computed, ±0.05 eV per atom)

### Os6HC18S2O19
Space group P-1 (No. 2), 92 atoms in the conventional cell
Cell: a = 9.075 Å, b = 11.940 Å, c = 13.925 Å, α = 86.92 °, β = 77.29 °, γ = 81.41 °
H ×2 at 0.5438 0.3823 0.9403; neighbours 1 O at 0.96 Å
Os ×2 at 0.8111 0.4390 0.8347; neighbours 3 C at 1.88–1.94 Å, 1 O at 2.11 Å, 1 S at 2.48 Å
Os ×2 at 0.0753 0.0277 0.7715; neighbours 3 C at 1.89–1.91 Å, 1 S at 2.39 Å
Os ×2 at 0.0519 0.1689 0.6033; neighbours 3 C at 1.91 Å, 2 S at 2.40–2.45 Å
Os ×2 at 0.6083 0.5276 0.7073; neighbours 4 C at 1.92–1.95 Å
Os ×2 at 0.5921 0.2945 0.7600; neighbours 3 C at 1.87–2.14 Å, 1 O at 2.13 Å, 1 S at 2.44 Å
Os ×2 at 0.7598 0.0945 0.8202; neighbours 3 C at 1.90–2.04 Å, 2 S at 2.44 Å
C ×2 at 0.7274 0.5675 0.9112; neighbours 1 O at 1.15 Å, 1 Os at 1.88 Å
C ×2 at 0.9681 0.5150 0.7588; neighbours 1 O at 1.14 Å, 1 Os at 1.90 Å
C ×2 at 0.9324 0.3810 0.9303; neighbours 1 O at 1.14 Å, 1 Os at 1.94 Å
C ×2 at 0.0983 0.0754 0.8948; neighbours 1 O at 1.15 Å, 1 Os at 1.90 Å
C ×2 at 0.2895 0.0046 0.7161; neighbours 1 O at 1.15 Å, 1 Os at 1.91 Å
C ×2 at 0.0676 0.8751 0.8137; neighbours 1 O at 1.14 Å, 1 Os at 1.89 Å
C ×2 at 0.9601 0.2165 0.4937; neighbours 1 O at 1.14 Å, 1 Os at 1.92 Å
C ×2 at 0.2146 0.0724 0.5242; neighbours 1 O at 1.14 Å, 1 Os at 1.91 Å
C ×2 at 0.1795 0.2848 0.5888; neighbours 1 O at 1.15 Å, 1 Os at 1.91 Å
C ×2 at 0.6678 0.6762 0.6898; neighbours 1 O at 1.14 Å, 1 Os at 1.92 Å
C ×2 at 0.7785 0.4705 0.6020; neighbours 1 O at 1.14 Å, 1 Os at 1.95 Å
C ×2 at 0.4606 0.5532 0.6239; neighbours 1 O at 1.14 Å, 1 Os at 1.94 Å
C ×2 at 0.4557 0.5618 0.8278; neighbours 1 O at 1.14 Å, 1 Os at 1.94 Å
C ×2 at 0.3799 0.3403 0.7851; neighbours 1 O at 1.15 Å, 1 Os at 1.88 Å
C ×2 at 0.5842 0.2500 0.6346; neighbours 1 O at 1.15 Å, 1 Os at 1.87 Å
C ×2 at 0.7334 0.1342 0.9536; neighbours 1 O at 1.15 Å, 1 Os at 1.90 Å
C ×2 at 0.7078 0.9483 0.8589; neighbours 1 O at 1.14 Å, 1 Os at 1.90 Å
C ×2 at 0.5306 0.1407 0.8335; neighbours 1 O at 1.17 Å, 2 Os at 2.04–2.14 Å
S ×2 at 0.8685 0.2601 0.7424; neighbours 4 Os at 2.44–2.48 Å
S ×2 at 0.9066 0.0173 0.6631; neighbours 3 Os at 2.39–2.44 Å
O ×2 at 0.6724 0.6403 0.9635; neighbours 1 C at 1.15 Å
O ×2 at 0.0607 0.5617 0.7118; neighbours 1 C at 1.14 Å
O ×2 at 0.0043 0.3596 0.9881; neighbours 1 C at 1.14 Å
O ×2 at 0.1008 0.1057 0.9710; neighbours 1 C at 1.15 Å
O ×2 at 0.4187 0.9852 0.6867; neighbours 1 C at 1.15 Å
O ×2 at 0.0676 0.7803 0.8312; neighbours 1 C at 1.14 Å
O ×2 at 0.9068 0.2383 0.4270; neighbours 1 C at 1.14 Å
O ×2 at 0.3163 0.0153 0.4802; neighbours 1 C at 1.14 Å
O ×2 at 0.2562 0.3545 0.5790; neighbours 1 C at 1.15 Å
O ×2 at 0.7072 0.7634 0.6761; neighbours 1 C at 1.14 Å
O ×2 at 0.8795 0.4418 0.5397; neighbours 1 C at 1.14 Å
O ×2 at 0.3749 0.5713 0.5743; neighbours 1 C at 1.14 Å
O ×2 at 0.3671 0.5796 0.8996; neighbours 1 C at 1.14 Å
O ×2 at 0.2497 0.3647 0.8007; neighbours 1 C at 1.15 Å
O ×2 at 0.5786 0.2233 0.5576; neighbours 1 C at 1.15 Å
O ×2 at 0.7233 0.1525 0.0350; neighbours 1 C at 1.15 Å
O ×2 at 0.6745 0.8604 0.8807; neighbours 1 C at 1.14 Å
O ×2 at 0.4147 0.1082 0.8687; neighbours 1 C at 1.17 Å
O ×2 at 0.6313 0.3453 0.8956; neighbours 1 H at 0.96 Å, 2 Os at 2.11–2.13 Å
Volume 727.5 Å³ per formula unit, formation energy -31.66 eV per formula unit